Crystal structures (calculated, from a machine-learned potential, ±3 kJ/mol per atom)

### Gd3SbO7
Space group Cmcm (No. 63), 44 atoms in the conventional cell
Cell: a = 7.456 Å, b = 10.582 Å, c = 7.524 Å
Gd ×8 at 0.2344 0.7662 0.2500; neighbours 7 O at 2.23–2.50 Å
Gd ×4 at 0.5000 0.0000 0.0000; neighbours 8 O at 2.33–2.64 Å
Sb ×4 at 0.0000 0.0000 0.5000; neighbours 6 O at 1.96–2.00 Å
O ×4 at 0.5000 0.5644 0.7500; neighbours 2 Sb at 2.00 Å, 2 Gd at 2.50 Å
O ×4 at 0.5000 0.8643 0.7500; neighbours 4 Gd at 2.23–2.37 Å
O ×16 at 0.1942 0.8764 0.5291; neighbours 1 Sb at 1.96 Å, 3 Gd at 2.31–2.64 Å
O ×4 at 0.5000 0.8703 0.2500; neighbours 4 Gd at 2.27–2.33 Å
Volume 148.4 Å³ per formula unit, formation energy −3463 kJ/mol

---

### Li8V3P8O29
Space group Cc (No. 9), 192 atoms in the conventional cell
Cell: a = 16.794 Å, b = 9.700 Å, c = 13.599 Å, β = 90.12 °
Li ×4 at 0.4545 0.7705 0.9374; neighbours 4 O at 1.90–2.14 Å
Li ×4 at 0.3863 0.7067 0.4411; neighbours 4 O at 1.90–2.22 Å
Li ×4 at 0.3334 0.0037 0.1191; neighbours 4 O at 1.82–2.10 Å
Li ×4 at 0.8407 0.9337 0.5597; neighbours 4 O at 1.89–2.23 Å
Li ×4 at 0.1597 0.9317 0.9376; neighbours 4 O at 1.90–2.08 Å
Li ×4 at 0.6126 0.7034 0.0623; neighbours 4 O at 1.91–2.14 Å
Li ×4 at 0.6676 0.9979 0.3807; neighbours 4 O at 1.82–2.10 Å
Li ×4 at 0.5456 0.7750 0.5621; neighbours 4 O at 1.90–2.08 Å
V ×4 at 0.4995 0.9297 0.7510; neighbours 6 O at 1.96–2.02 Å
V ×4 at 0.7848 0.2151 0.2496; neighbours 6 O at 1.85–1.98 Å
V ×4 at 0.7144 0.2848 0.7494; neighbours 6 O at 1.96–2.02 Å
P ×4 at 0.4539 0.7798 0.1557; neighbours 4 O at 1.49–1.59 Å
P ×4 at 0.3825 0.7066 0.6574; neighbours 4 O at 1.49–1.59 Å
P ×4 at 0.3321 0.9965 0.3772; neighbours 4 O at 1.49–1.60 Å
P ×4 at 0.8376 0.9295 0.3437; neighbours 4 O at 1.49–1.59 Å
P ×4 at 0.1611 0.9262 0.1554; neighbours 4 O at 1.49–1.59 Å
P ×4 at 0.6176 0.7055 0.8443; neighbours 4 O at 1.49–1.59 Å
P ×4 at 0.6672 0.0031 0.1228; neighbours 4 O at 1.49–1.60 Å
P ×4 at 0.5444 0.7800 0.3435; neighbours 4 O at 1.49–1.59 Å
O ×4 at 0.4985 0.7211 0.2501; neighbours 2 P at 1.59 Å
O ×4 at 0.4959 0.7535 0.4331; neighbours 1 P at 1.49 Å, 2 Li at 1.90–1.95 Å
O ×4 at 0.4601 0.7866 0.6568; neighbours 1 P at 1.52 Å, 1 Li at 1.93 Å, 1 V at 2.00 Å
O ×4 at 0.3773 0.6270 0.9331; neighbours 1 P at 1.49 Å, 2 Li at 1.90–1.92 Å
O ×4 at 0.3744 0.7032 0.1552; neighbours 1 P at 1.53 Å, 1 Li at 1.94 Å, 1 V at 1.98 Å
O ×4 at 0.4387 0.9327 0.1712; neighbours 1 P at 1.52 Å, 1 V at 2.00 Å, 1 Li at 2.03 Å
O ×4 at 0.4067 0.9255 0.8417; neighbours 1 P at 1.54 Å, 1 V at 1.99 Å, 1 Li at 2.14 Å
O ×4 at 0.3331 0.8462 0.3290; neighbours 1 P at 1.60 Å, 1 V at 1.85 Å, 1 Li at 2.22 Å
O ×4 at 0.3139 0.8063 0.6764; neighbours 1 P at 1.53 Å, 1 V at 1.96 Å, 1 Li at 2.03 Å
O ×4 at 0.3327 0.9763 0.4858; neighbours 1 P at 1.49 Å, 1 Li at 1.82 Å
O ×4 at 0.2454 0.8685 0.1720; neighbours 1 P at 1.54 Å, 1 V at 1.94 Å, 1 Li at 2.10 Å
O ×4 at 0.2561 0.9314 0.8415; neighbours 1 P at 1.53 Å, 1 V at 2.02 Å, 1 Li at 2.08 Å
O ×4 at 0.8899 0.8925 0.2501; neighbours 2 P at 1.59 Å
O ×4 at 0.8713 0.8791 0.0675; neighbours 1 P at 1.49 Å, 2 Li at 1.89–1.93 Å
O ×4 at 0.8360 0.9130 0.8442; neighbours 1 P at 1.53 Å, 1 Li at 1.95 Å, 1 V at 1.98 Å
O ×4 at 0.1646 0.9178 0.6542; neighbours 1 P at 1.51 Å, 1 Li at 1.92 Å, 1 V at 2.01 Å
O ×4 at 0.1276 0.8810 0.4338; neighbours 1 P at 1.49 Å, 2 Li at 1.90–1.95 Å
O ×4 at 0.6097 0.3898 0.2498; neighbours 2 P at 1.59 Å
O ×4 at 0.7538 0.8754 0.3271; neighbours 1 P at 1.52 Å, 1 V at 1.99 Å, 1 Li at 2.01 Å
O ×4 at 0.7432 0.9228 0.6702; neighbours 1 P at 1.60 Å, 1 V at 1.85 Å, 1 Li at 2.23 Å
O ×4 at 0.6887 0.8026 0.8274; neighbours 1 P at 1.54 Å, 1 V at 1.94 Å, 1 Li at 2.10 Å
O ×4 at 0.6227 0.6319 0.5659; neighbours 1 P at 1.49 Å, 2 Li at 1.90–1.95 Å
O ×4 at 0.6231 0.7031 0.3436; neighbours 1 P at 1.52 Å, 1 Li at 1.93 Å, 1 V at 2.00 Å
O ×4 at 0.6656 0.8524 0.1585; neighbours 1 P at 1.54 Å, 1 V at 1.99 Å, 1 Li at 2.14 Å
O ×4 at 0.6766 0.0120 0.0141; neighbours 1 P at 1.49 Å, 1 Li at 1.82 Å
O ×4 at 0.5935 0.9187 0.6592; neighbours 1 P at 1.53 Å, 1 V at 2.02 Å, 1 Li at 2.08 Å
O ×4 at 0.5415 0.7889 0.8463; neighbours 1 P at 1.51 Å, 1 Li at 1.93 Å, 1 V at 2.01 Å
O ×4 at 0.5020 0.7480 0.0666; neighbours 1 P at 1.49 Å, 2 Li at 1.91–1.94 Å
O ×4 at 0.5605 0.9330 0.3257; neighbours 1 P at 1.53 Å, 1 V at 1.96 Å, 1 Li at 2.05 Å
Volume 553.8 Å³ per formula unit, formation energy −12142 kJ/mol


Crystal structures (±1.2 kcal/mol per atom)

CdNO5
Space group P2_1/c (No. 14), 28 atoms in the conventional cell
Cell: a = 3.777 Å, b = 13.160 Å, c = 7.342 Å, β = 90.45 °
Cd ×4; neighbours 7 O at 2.30–2.43 Å
N ×4; neighbours 3 O at 1.20–1.30 Å
O ×4; neighbours 1 O at 1.32 Å, 2 Cd at 2.32–2.39 Å
O ×4; neighbours 1 O at 1.32 Å, 2 Cd at 2.36–2.43 Å
O ×4; neighbours 1 N at 1.30 Å, 2 Cd at 2.30–2.38 Å
O ×4; neighbours 1 N at 1.20 Å
O ×4; neighbours 1 N at 1.26 Å, 1 Cd at 2.30 Å
Volume 91.2 Å³ per formula unit, formation energy -61 kcal/mol

---

Re3Se4Br3
Space group P-1 (No. 2), 40 atoms in the conventional cell
Cell: a = 8.798 Å, b = 8.865 Å, c = 13.130 Å, α = 86.14 °, β = 81.61 °, γ = 86.02 °
Re ×2; neighbours 4 Se at 2.47–2.75 Å, 1 Br at 2.47 Å, 4 Re at 2.59–2.65 Å
Re ×2; neighbours 4 Se at 2.47–2.54 Å, 1 Br at 2.53 Å, 4 Re at 2.62–2.66 Å
Re ×2; neighbours 1 Br at 2.50 Å, 4 Se at 2.50–2.54 Å, 4 Re at 2.59–2.66 Å
Re ×2; neighbours 1 Br at 2.47 Å, 4 Se at 2.49–2.60 Å, 4 Re at 2.60–2.69 Å
Re ×2; neighbours 4 Se at 2.49–2.55 Å, 1 Br at 2.50 Å, 4 Re at 2.60–2.67 Å
Re ×2; neighbours 4 Se at 2.47–2.53 Å, 1 Br at 2.52 Å, 4 Re at 2.60–2.69 Å
Se ×2; neighbours 3 Re at 2.50–2.53 Å
Se ×2; neighbours 3 Re at 2.47–2.60 Å
Se ×2; neighbours 3 Re at 2.47–2.75 Å
Se ×2; neighbours 3 Re at 2.49–2.56 Å
Se ×2; neighbours 3 Re at 2.49–2.55 Å
Se ×2; neighbours 3 Re at 2.50–2.54 Å
Se ×2; neighbours 3 Re at 2.52–2.54 Å
Se ×2; neighbours 3 Re at 2.47–2.54 Å
Br ×2; neighbours 1 Re at 2.50 Å
Br ×2; neighbours 1 Re at 2.52 Å
Br ×2; neighbours 1 Re at 2.50 Å
Br ×2; neighbours 1 Re at 2.47 Å
Br ×2; neighbours 1 Re at 2.53 Å
Br ×2; neighbours 1 Re at 2.47 Å
Volume 252.2 Å³ per formula unit, formation energy -85 kcal/mol

---

Sn3WO6
Space group C2/c (No. 15), 80 atoms in the conventional cell
Cell: a = 12.710 Å, b = 8.035 Å, c = 13.778 Å, β = 112.63 °
Sn ×8; neighbours 5 O at 2.09–2.78 Å
Sn ×8; neighbours 4 O at 2.15–2.37 Å
Sn ×8; neighbours 4 O at 2.09–2.81 Å
W ×8; neighbours 6 O at 1.75–2.28 Å
O ×8; neighbours 1 W at 1.84 Å, 2 Sn at 2.10–2.76 Å
O ×8; neighbours 1 W at 1.75 Å, 2 Sn at 2.78–2.81 Å
O ×8; neighbours 1 W at 1.91 Å, 2 Sn at 2.16–2.37 Å
O ×8; neighbours 4 Sn at 2.15–2.26 Å
O ×8; neighbours 2 W at 1.90–2.28 Å, 1 Sn at 2.27 Å
O ×8; neighbours 1 W at 2.01 Å, 2 Sn at 2.09 Å
Volume 162.3 Å³ per formula unit, formation energy -409 kcal/mol

---

Cs2KTiF6
Space group I4/mmm (No. 139), 20 atoms in the conventional cell
Cell: a = 6.429 Å, c = 8.936 Å
Cs ×4; neighbours 12 F at 3.20–3.23 Å
K ×2; neighbours 6 F at 2.55 Å
Ti ×2; neighbours 6 F at 1.92–2.00 Å
F ×4; neighbours 1 Ti at 1.92 Å, 1 K at 2.55 Å, 4 Cs at 3.23 Å
F ×8; neighbours 1 Ti at 2.00 Å, 1 K at 2.55 Å, 4 Cs at 3.20 Å
Volume 184.7 Å³ per formula unit, formation energy -775 kcal/mol

---

CuNi2Fe3P6O24
Space group R3 (No. 146), 108 atoms in the conventional cell
Cell: a = 8.411 Å, c = 20.150 Å
Fe ×3; neighbours 6 O at 1.81–1.91 Å
Fe ×3; neighbours 6 O at 1.89–2.02 Å
Fe ×3; neighbours 6 O at 1.91–2.06 Å
Cu ×3; neighbours 6 O at 1.89–1.97 Å
Ni ×3; neighbours 6 O at 2.09–2.12 Å
Ni ×3; neighbours 6 O at 2.07 Å
P ×9; neighbours 4 O at 1.49–1.59 Å
P ×9; neighbours 4 O at 1.49–1.55 Å
O ×9; neighbours 1 P at 1.49 Å, 1 Fe at 1.89 Å
O ×9; neighbours 1 P at 1.59 Å, 1 Fe at 1.91 Å, 1 Ni at 2.12 Å
O ×9; neighbours 1 P at 1.49 Å, 1 Cu at 1.89 Å
O ×9; neighbours 1 P at 1.53 Å, 1 Fe at 2.02 Å, 1 Ni at 2.08 Å
O ×9; neighbours 1 P at 1.55 Å, 1 Fe at 1.81 Å
O ×9; neighbours 1 P at 1.54 Å, 1 Cu at 1.97 Å, 1 Ni at 2.09 Å
O ×9; neighbours 1 P at 1.53 Å, 1 Fe at 2.06 Å, 1 Ni at 2.07 Å
O ×9; neighbours 1 P at 1.51 Å, 1 Fe at 1.91 Å
Volume 411.6 Å³ per formula unit, formation energy -1596 kcal/mol

---

LuIO
Space group P4/nmm (No. 129), 6 atoms in the conventional cell
Cell: a = 3.838 Å, c = 9.130 Å
Lu ×2; neighbours 4 O at 2.19 Å, 5 I at 3.29–3.99 Å
I ×2; neighbours 5 Lu at 3.29–3.99 Å
O ×2; neighbours 4 Lu at 2.19 Å
Volume 67.2 Å³ per formula unit, formation energy -207 kcal/mol

---

CoNiP2O8
Space group P2_1/m (No. 11), 24 atoms in the conventional cell
Cell: a = 4.643 Å, b = 5.645 Å, c = 9.587 Å, β = 91.05 °
Co ×2; neighbours 6 O at 1.92–2.12 Å
Ni ×2; neighbours 6 O at 1.83–2.14 Å
P ×2; neighbours 4 O at 1.50–1.56 Å
P ×2; neighbours 4 O at 1.51–1.56 Å
O ×2; neighbours 1 P at 1.53 Å, 1 Ni at 1.84 Å
O ×2; neighbours 1 P at 1.50 Å, 1 Co at 1.92 Å
O ×4; neighbours 1 P at 1.56 Å, 1 Ni at 1.96 Å, 1 Co at 2.12 Å
O ×4; neighbours 1 P at 1.56 Å, 1 Co at 1.94 Å, 1 Ni at 2.14 Å
O ×2; neighbours 1 P at 1.53 Å, 1 Ni at 1.83 Å
O ×2; neighbours 1 P at 1.51 Å, 1 Co at 1.95 Å
Volume 125.6 Å³ per formula unit, formation energy -508 kcal/mol

---

Tb6FeSb2
Space group P-62m (No. 189), 9 atoms in the conventional cell
Cell: a = 8.152 Å, c = 4.125 Å
Tb ×3; neighbours 2 Fe at 2.83 Å, 2 Sb at 3.18 Å, 10 Tb at 3.35–4.13 Å
Tb ×3; neighbours 4 Sb at 3.22 Å, 1 Fe at 3.30 Å, 12 Tb at 3.54–4.29 Å
Fe ×1; neighbours 9 Tb at 2.83–3.30 Å
Sb ×2; neighbours 9 Tb at 3.18–3.22 Å
Volume 237.4 Å³ per formula unit, formation energy -138 kcal/mol